Relaxed crystal structures (computed, machine-learned potential, ±3 kJ/mol per atom)

NdBr2Cl
Space group Pm (No. 6), 8 atoms in the conventional cell
Cell: a = 7.546 Å, b = 4.303 Å, c = 7.720 Å, β = 118.74 °
Nd ×1 at 0.3278 0.0000 0.6675; neighbours 2 Cl at 2.93–3.02 Å, 7 Br at 2.99–3.08 Å
Nd ×1 at 0.6645 0.5000 0.3365; neighbours 4 Cl at 2.86–2.90 Å, 5 Br at 3.00–3.15 Å
Br ×1 at 0.6984 0.0000 0.0826; neighbours 3 Nd at 3.00–3.08 Å
Br ×1 at 0.0918 0.5000 0.3793; neighbours 3 Nd at 2.99–3.08 Å
Br ×1 at 0.6250 0.5000 0.7082; neighbours 3 Nd at 3.01 Å
Br ×1 at 0.2787 0.5000 0.9163; neighbours 3 Nd at 3.02–3.15 Å
Cl ×1 at 0.9076 0.0000 0.5905; neighbours 3 Nd at 2.90–2.93 Å
Cl ×1 at 0.4063 0.0000 0.3191; neighbours 3 Nd at 2.86–3.02 Å
Volume 109.9 Å³ per formula unit, formation energy -906 kJ/mol

BrClO
Space group R-3 (No. 148), 54 atoms in the conventional cell
Cell: a = 15.341 Å, c = 6.029 Å
Br ×18 at 0.0549 0.2655 0.5217; neighbours 1 O at 1.72 Å, 1 Cl at 2.23 Å
Cl ×18 at 0.8411 0.4520 0.5243; neighbours 1 Br at 2.23 Å
O ×18 at 0.9085 0.6419 0.8006; neighbours 1 Br at 1.72 Å
Volume 68.3 Å³ per formula unit, formation energy 62 kJ/mol

Sr10P6BrClO24
Space group P-3 (No. 147), 42 atoms in the conventional cell
Cell: a = 9.876 Å, c = 7.164 Å
Sr ×2 at 0.3333 0.6667 0.4999; neighbours 9 O at 2.58–2.81 Å
Sr ×2 at 0.6667 0.3333 0.9975; neighbours 9 O at 2.56–2.87 Å
Sr ×6 at 0.2517 0.9916 0.2462; neighbours 6 O at 2.41–2.88 Å, 1 Cl at 3.08 Å, 1 Br at 3.11 Å
P ×6 at 0.9640 0.5922 0.2513; neighbours 4 O at 1.54 Å
Br ×1 at 0.0000 0.0000 0.5000; neighbours 6 Sr at 3.11 Å
Cl ×1 at 0.0000 0.0000 0.0000; neighbours 6 Sr at 3.08 Å
O ×6 at 0.9087 0.6395 0.4271; neighbours 1 P at 1.54 Å, 3 Sr at 2.51–2.81 Å
O ×6 at 0.0898 0.3540 0.9207; neighbours 1 P at 1.54 Å, 3 Sr at 2.49–2.87 Å
O ×6 at 0.1427 0.6617 0.2503; neighbours 1 P at 1.54 Å, 3 Sr at 2.57–2.88 Å
O ×6 at 0.8782 0.4118 0.2465; neighbours 1 P at 1.54 Å, 3 Sr at 2.41–2.58 Å
Volume 605.2 Å³ per formula unit, formation energy -13259 kJ/mol

Pb12BrCl7O8
Space group Pm (No. 6), 28 atoms in the conventional cell
Cell: a = 9.468 Å, b = 5.784 Å, c = 11.802 Å, β = 90.22 °
Pb ×1 at 0.2945 0.0000 0.0660; neighbours 2 O at 2.26 Å, 4 Cl at 2.91–3.22 Å, 1 Br at 3.52 Å
Pb ×1 at 0.2051 0.0000 0.5602; neighbours 2 O at 2.25 Å, 4 Cl at 2.95–3.24 Å
Pb ×1 at 0.7073 0.5000 0.9384; neighbours 2 O at 2.26 Å, 2 Cl at 2.95–3.10 Å, 2 Br at 3.28 Å
Pb ×1 at 0.7964 0.5000 0.4392; neighbours 2 O at 2.25 Å, 4 Cl at 2.95–3.24 Å
Pb ×1 at 0.8767 0.0000 0.7784; neighbours 2 O at 2.21 Å, 3 Cl at 2.99–3.52 Å, 1 Br at 3.09 Å
Pb ×1 at 0.6327 0.0000 0.2802; neighbours 2 O at 2.21 Å, 4 Cl at 2.85–3.49 Å
Pb ×1 at 0.1284 0.5000 0.2210; neighbours 2 O at 2.21 Å, 4 Cl at 2.88–3.51 Å
Pb ×1 at 0.3693 0.5000 0.7187; neighbours 2 O at 2.21 Å, 4 Cl at 2.86–3.52 Å
Pb ×1 at 0.9158 0.0000 0.0801; neighbours 4 O at 2.32–2.43 Å, 3 Cl at 3.33 Å
Pb ×1 at 0.5841 0.0000 0.5807; neighbours 4 O at 2.33–2.43 Å, 2 Cl at 3.33 Å, 1 Br at 3.37 Å
Pb ×1 at 0.0860 0.5000 0.9199; neighbours 4 O at 2.32–2.43 Å, 3 Cl at 3.32–3.34 Å
Pb ×1 at 0.4178 0.5000 0.4179; neighbours 4 O at 2.32–2.43 Å, 3 Cl at 3.32 Å
Br ×1 at 0.5701 0.0000 0.8662; neighbours 5 Pb at 3.09–3.52 Å
Cl ×1 at 0.1903 0.0000 0.8098; neighbours 7 Pb at 2.95–3.52 Å
Cl ×1 at 0.3050 0.0000 0.3120; neighbours 7 Pb at 2.91–3.51 Å
Cl ×1 at 0.8049 0.5000 0.1894; neighbours 7 Pb at 2.95–3.49 Å
Cl ×1 at 0.6957 0.5000 0.6884; neighbours 7 Pb at 2.95–3.52 Å
Cl ×1 at 0.9164 0.0000 0.3619; neighbours 4 Pb at 2.85–3.33 Å
Cl ×1 at 0.4140 0.5000 0.1370; neighbours 4 Pb at 2.88–3.32 Å
Cl ×1 at 0.0840 0.5000 0.6371; neighbours 4 Pb at 2.86–3.34 Å
O ×2 at 0.8913 0.7448 0.9174; neighbours 4 Pb at 2.21–2.43 Å
O ×2 at 0.6128 0.2558 0.4186; neighbours 4 Pb at 2.21–2.43 Å
O ×2 at 0.1099 0.2448 0.0826; neighbours 4 Pb at 2.21–2.43 Å
O ×2 at 0.3887 0.7557 0.5800; neighbours 4 Pb at 2.21–2.43 Å
Volume 646.3 Å³ per formula unit, formation energy -3323 kJ/mol

WBrCl3O
Space group P1 (No. 1), 6 atoms in the conventional cell
Cell: a = 3.953 Å, b = 6.280 Å, c = 6.385 Å, α = 82.60 °, β = 72.15 °, γ = 71.75 °
W ×1 at 0.0052 0.0019 0.9965; neighbours 2 O at 1.72–2.24 Å, 3 Cl at 2.28 Å, 1 Br at 2.43 Å
Br ×1 at 0.8514 0.7952 0.3442; neighbours 1 W at 2.43 Å
Cl ×1 at 0.1719 0.6765 0.8170; neighbours 1 W at 2.28 Å
Cl ×1 at 0.6689 0.3268 0.1765; neighbours 1 W at 2.28 Å
Cl ×1 at 0.9843 0.1980 0.6701; neighbours 1 W at 2.29 Å
O ×1 at 0.4402 0.0017 0.9958; neighbours 2 W at 1.72–2.24 Å
Volume 143.2 Å³ per formula unit, formation energy -675 kJ/mol

PbBrCl
Space group P4/nmm (No. 129), 6 atoms in the conventional cell, origin choice 2
Cell: a = 4.545 Å, c = 7.792 Å
Pb ×2 at 0.7500 0.7500 0.7654; neighbours 4 Cl at 2.92 Å, 5 Br at 3.15–3.36 Å
Br ×2 at 0.2500 0.2500 0.6394; neighbours 5 Pb at 3.15–3.36 Å
Cl ×2 at 0.2500 0.7500 0.0000; neighbours 4 Pb at 2.92 Å
Volume 80.5 Å³ per formula unit, formation energy -303 kJ/mol
Same arrangement of atoms: KAgSe, NdSF, GdSF, LaSF